## Relaxed crystal structures (calculated, ±0.05 eV/atom)

Hf6Co7Al16
Space group Fm-3m (No. 225), 116 atoms in the conventional cell
Cell: a = 11.943 Å
Hf ×24 at 0.5000 0.5000 0.1932; neighbours 8 Al at 2.80–3.01 Å, 5 Co at 3.06–3.66 Å, 4 Hf at 3.26 Å
Al ×32 at 0.6185 0.6185 0.3815; neighbours 4 Co at 2.45–2.63 Å, 6 Al at 2.71–2.83 Å, 3 Hf at 3.01 Å
Al ×32 at 0.8356 0.8356 0.1644; neighbours 3 Co at 2.44 Å, 6 Al at 2.71–2.89 Å, 3 Hf at 2.80 Å
Co ×4 at 0.5000 0.0000 0.0000; neighbours 8 Al at 2.45 Å, 6 Hf at 3.66 Å
Co ×24 at 0.7500 0.7500 0.5000; neighbours 8 Al at 2.44–2.63 Å, 4 Hf at 3.06 Å
Volume 425.8 Å³ per formula unit, formation energy -0.562 eV/atom
Same arrangement of atoms: Zr6Pt7Al16, Zr6Cu7Zn16, Sc6Ni7Al16, Ti6Ni16Si7

HoCoAl
Space group Amm2 (No. 38), 24 atoms in the conventional cell
Cell: a = 8.425 Å, b = 5.346 Å, c = 9.163 Å
Ho ×4 at 0.3006 0.0000 0.3338; neighbours 5 Co at 2.91–3.16 Å, 7 Al at 3.11–3.15 Å, 4 Ho at 3.24–3.36 Å
Ho ×4 at 0.1752 0.0000 0.6699; neighbours 4 Ho at 2.95–3.26 Å, 7 Co at 3.01–3.12 Å, 5 Al at 3.02–3.15 Å
Al ×4 at 0.2304 0.0000 0.9958; neighbours 4 Co at 2.52–2.71 Å, 2 Al at 2.77 Å, 6 Ho at 3.02–3.15 Å
Al ×4 at 0.5000 0.2467 0.5868; neighbours 2 Co at 2.62–2.68 Å, 4 Al at 2.64–2.77 Å, 6 Ho at 3.13–3.15 Å
Co ×2 at 0.5000 0.0000 0.8341; neighbours 6 Al at 2.62–2.71 Å, 6 Ho at 3.12–3.16 Å
Co ×4 at 0.0000 0.7665 0.4109; neighbours 4 Co at 2.50–2.85 Å, 2 Al at 2.53 Å, 6 Ho at 2.91–3.06 Å
Co ×2 at 0.0000 0.0000 0.1718; neighbours 4 Co at 2.52–2.78 Å, 2 Al at 2.52 Å, 6 Ho at 2.94–3.05 Å
Volume 51.6 Å³ per formula unit, formation energy -0.418 eV/atom

LaCo4Al
Space group P-6m2 (No. 187), 6 atoms in the conventional cell
Cell: a = 5.217 Å, c = 3.875 Å
La ×1 at 0.0000 0.0000 0.0000; neighbours 3 Al at 3.01 Å, 15 Co at 3.01–3.25 Å, 2 La at 3.88 Å
Al ×1 at 0.3333 0.6667 0.0000; neighbours 9 Co at 2.47–3.01 Å, 3 La at 3.01 Å
Co ×1 at 0.6667 0.3333 0.0000; neighbours 6 Co at 2.43 Å, 3 Al at 3.01 Å, 3 La at 3.01 Å
Co ×3 at 0.9926 0.4963 0.5000; neighbours 6 Co at 2.43–2.67 Å, 2 Al at 2.47 Å, 4 La at 3.25 Å
Volume 91.3 Å³ per formula unit, formation energy -0.150 eV/atom
Same arrangement of atoms: CeNi4Al, CeCu4Ga, TmCo4Al, YbCu4Al

CoLa3AlS7
Space group P6_3 (No. 173), 24 atoms in the conventional cell
Cell: a = 10.139 Å, c = 5.979 Å
La ×6 at 0.1399 0.3733 0.7441; neighbours 8 S at 2.86–3.46 Å
Al ×2 at 0.3333 0.6667 0.1648; neighbours 4 S at 2.20–2.24 Å
Co ×2 at 0.0000 0.0000 0.5242; neighbours 6 S at 2.50–2.56 Å
S ×6 at 0.0872 0.2306 0.2829; neighbours 2 Co at 2.50–2.56 Å, 4 La at 2.90–3.46 Å
S ×6 at 0.4185 0.5189 0.0207; neighbours 1 Al at 2.24 Å, 3 La at 2.86–3.01 Å
S ×2 at 0.3333 0.6667 0.5324; neighbours 1 Al at 2.20 Å, 3 La at 2.91 Å
Volume 266.1 Å³ per formula unit, formation energy -1.940 eV/atom
Same arrangement of atoms: CdLa3AlS7, Ce3MnAlS7, Nd3MnAlS7, Nd3GaFeS7